Crystal structures (calculated, machine-learned potential, ±0.03 eV/atom)

In2Te3
Space group P3m1 (No. 156), 5 atoms in the conventional cell
Cell: a = 4.419 Å, c = 10.556 Å
In ×1 at 0.3333 0.6667 0.9736; neighbours 4 Te at 2.84–2.89 Å
In ×1 at 0.0000 0.0000 0.3797; neighbours 4 Te at 2.61–2.91 Å
Te ×1 at 0.3333 0.6667 0.2474; neighbours 4 In at 2.89–2.91 Å
Te ×1 at 0.0000 0.0000 0.6272; neighbours 1 In at 2.61 Å
Te ×1 at 0.6667 0.3333 0.8555; neighbours 3 In at 2.84 Å
Volume 178.5 Å³ per formula unit, formation energy -0.116 eV/atom

Pb9Sb8S21
Space group C2/c (No. 15), 152 atoms in the conventional cell
Cell: a = 13.549 Å, b = 11.927 Å, c = 24.493 Å, β = 106.04 °
Sb ×8 at 0.3086 0.6952 0.5744; neighbours 3 S at 2.43–2.56 Å
Sb ×8 at 0.4058 0.4245 0.3796; neighbours 3 S at 2.40–2.52 Å
Sb ×8 at 0.7826 0.4171 0.0254; neighbours 3 S at 2.44–2.55 Å
Sb ×8 at 0.8885 0.4897 0.1834; neighbours 3 S at 2.42–2.51 Å
Pb ×8 at 0.8306 0.2342 0.3080; neighbours 7 S at 2.82–3.32 Å
Pb ×8 at 0.6303 0.3656 0.8587; neighbours 6 S at 2.80–3.28 Å
Pb ×8 at 0.0756 0.4803 0.5924; neighbours 6 S at 2.77–3.23 Å
Pb ×4 at 0.5000 0.7098 0.7500; neighbours 6 S at 2.84–3.32 Å
Pb ×8 at 0.9829 0.1964 0.4826; neighbours 6 S at 2.63–3.46 Å
S ×8 at 0.3893 0.5278 0.0432; neighbours 1 Sb at 2.55 Å, 3 Pb at 2.80–3.46 Å
S ×8 at 0.3617 0.8849 0.7558; neighbours 1 Sb at 2.42 Å, 2 Pb at 2.84–3.00 Å
S ×8 at 0.2817 0.3657 0.9018; neighbours 1 Sb at 2.52 Å, 2 Pb at 2.82–2.99 Å
S ×8 at 0.4817 0.8075 0.1027; neighbours 4 Pb at 2.63–2.99 Å
S ×8 at 0.1150 0.4222 0.9978; neighbours 1 Sb at 2.52 Å, 3 Pb at 2.77–3.10 Å
S ×8 at 0.5080 0.2525 0.3697; neighbours 2 Sb at 2.52–2.56 Å, 2 Pb at 2.94–3.23 Å
S ×8 at 0.5584 0.4709 0.6965; neighbours 1 Sb at 2.40 Å, 3 Pb at 2.83–3.32 Å
S ×8 at 0.3209 0.2004 0.4522; neighbours 1 Sb at 2.44 Å, 3 Pb at 2.94–3.04 Å
S ×8 at 0.7550 0.3463 0.1834; neighbours 2 Sb at 2.48 Å, 2 Pb at 3.23–3.28 Å
S ×4 at 0.0000 0.6482 0.7500; neighbours 2 Sb at 2.51 Å, 2 Pb at 3.32 Å
S ×8 at 0.7210 0.5863 0.8480; neighbours 1 Sb at 2.43 Å, 3 Pb at 2.92–3.02 Å
Volume 951.0 Å³ per formula unit, formation energy -0.407 eV/atom

KNdHfTiO6
Space group F-43m (No. 216), 40 atoms in the conventional cell
Cell: a = 7.945 Å
K ×4 at 0.2500 0.2500 0.2500; neighbours 12 O at 2.81 Å
Nd ×4 at 0.7500 0.7500 0.7500; neighbours 12 O at 2.81 Å
Hf ×4 at 0.0000 0.5000 0.0000; neighbours 6 O at 2.04 Å
Ti ×4 at 0.0000 0.5000 0.5000; neighbours 6 O at 1.93 Å
O ×24 at 0.0000 0.5000 0.2569; neighbours 1 Ti at 1.93 Å, 1 Hf at 2.04 Å, 2 Nd at 2.81 Å, 2 K at 2.81 Å
Volume 125.4 Å³ per formula unit, formation energy -3.334 eV/atom

Rh3Cl4
Space group Pm-3n (No. 223), 14 atoms in the conventional cell
Cell: a = 6.498 Å
Rh ×6 at 0.2500 0.5000 0.0000; neighbours 4 Cl at 2.30 Å
Cl ×8 at 0.2500 0.7500 0.7500; neighbours 3 Rh at 2.30 Å
Volume 137.2 Å³ per formula unit, formation energy -0.248 eV/atom

Crystal structures (±0.05 eV per atom)

Li6Co3Ti15O32
Space group R3m (No. 160), 168 atoms in the conventional cell
Cell: a = 11.850 Å, c = 14.551 Å
Li ×3 at 0.0000 0.0000 0.7481
Li ×9 at 0.8328 0.1672 0.4188
Li ×3 at 0.0000 0.0000 0.0005
Li ×3 at 0.0000 0.0000 0.3737
Ti ×9 at 0.8365 0.9183 0.5356
Ti ×18 at 0.5785 0.6625 0.5426
Ti ×9 at 0.6653 0.8326 0.7099
Ti ×9 at 0.1647 0.0823 0.2104
Co ×9 at 0.3334 0.1667 0.6652
O ×9 at 0.8351 0.1649 0.2814
O ×3 at 0.0000 0.0000 0.6108
O ×9 at 0.0910 0.9090 0.7939
O ×9 at 0.1652 0.3303 0.4680
O ×9 at 0.9219 0.0781 0.4698
O ×18 at 0.2392 0.2551 0.6212
O ×9 at 0.2415 0.4830 0.6201
O ×18 at 0.9250 0.3511 0.4630
O ×9 at 0.0785 0.9215 0.2826
O ×3 at 0.0000 0.0000 0.1381
Volume 589.9 Å³ per formula unit, formation energy -162.12 eV per formula unit

FeNiAl2
Space group Fm-3m (No. 225), 16 atoms in the conventional cell
Cell: a = 5.739 Å
Al ×8 at 0.2500 0.2500 0.2500
Fe ×4 at 0.0000 0.0000 0.0000
Ni ×4 at 0.5000 0.0000 0.0000
Volume 47.3 Å³ per formula unit, formation energy -1.85 eV per formula unit

CeNi12B6
Space group Cmc2_1 (No. 36), 76 atoms in the conventional cell
Cell: a = 9.541 Å, b = 7.367 Å, c = 11.005 Å
Ce ×4 at 0.5000 0.8327 0.4990
Ni ×8 at 0.1329 0.5122 0.7546
Ni ×8 at 0.3079 0.5351 0.0677
Ni ×8 at 0.3176 0.8124 0.9371
Ni ×8 at 0.3680 0.6582 0.2754
Ni ×8 at 0.3682 0.3271 0.2350
Ni ×4 at 0.5000 0.2223 0.5989
Ni ×4 at 0.5000 0.4333 0.4169
B ×8 at 0.2065 0.3072 0.1216
B ×8 at 0.2847 0.4602 0.3856
B ×4 at 0.5000 0.4871 0.6586
B ×4 at 0.5000 0.8357 0.8357
Volume 193.4 Å³ per formula unit, formation energy -7.36 eV per formula unit